Relaxed crystal structures (computed, ±0.05 eV/atom)

### Ba2MgHg
Space group Imm2 (No. 44), 8 atoms in the conventional cell
Cell: a = 4.048 Å, b = 5.932 Å, c = 12.020 Å
Ba ×2 at 0.0000 0.5000 0.3569; neighbours 4 Hg at 3.64 Å, 6 Ba at 3.75–4.23 Å, 4 Mg at 3.94–3.97 Å
Ba ×2 at 0.5000 0.5000 0.6655; neighbours 4 Hg at 3.52–4.32 Å, 6 Ba at 3.75–4.23 Å, 4 Mg at 3.76 Å
Mg ×2 at 0.0000 0.0000 0.5725; neighbours 2 Hg at 2.86 Å, 8 Ba at 3.76–3.97 Å
Hg ×2 at 0.5000 0.0000 0.4048; neighbours 2 Mg at 2.86 Å, 8 Ba at 3.52–4.32 Å
Volume 144.3 Å³ per formula unit, formation energy -0.291 eV/atom

### BaHgO2
Space group P6_322 (No. 182), 24 atoms in the conventional cell
Cell: a = 6.794 Å, c = 12.464 Å
Ba ×4 at 0.6667 0.3333 0.4673; neighbours 6 O at 2.64–2.75 Å
Ba ×2 at 0.0000 0.0000 0.0000; neighbours 6 O at 2.65 Å
Hg ×6 at 0.8258 0.6516 0.7500; neighbours 2 O at 1.97 Å
O ×12 at 0.6864 0.0369 0.6109; neighbours 1 Hg at 1.97 Å, 3 Ba at 2.64–2.75 Å
Volume 83.0 Å³ per formula unit, formation energy -1.790 eV/atom

### BaHgRuO5
Space group P6_3/m (No. 176), 48 atoms in the conventional cell
Cell: a = 10.131 Å, c = 8.372 Å
Ba ×4 at 0.6667 0.3333 0.9837; neighbours 9 O at 2.71–2.89 Å
Ba ×2 at 0.0000 0.0000 0.5000; neighbours 12 O at 2.78–3.21 Å
Hg ×6 at 0.9885 0.3194 0.2500; neighbours 2 O at 2.01 Å
Ru ×6 at 0.9870 0.3303 0.7500; neighbours 5 O at 1.76–2.02 Å
O ×6 at 0.2075 0.1171 0.2500; neighbours 1 Ru at 1.99 Å, 1 Hg at 2.01 Å, 2 Ba at 2.78 Å
O ×12 at 0.3512 0.1078 0.9295; neighbours 1 Ru at 1.76 Å, 2 Ba at 2.89–3.21 Å
O ×6 at 0.1203 0.5475 0.2500; neighbours 1 Hg at 2.01 Å, 1 Ru at 2.02 Å, 2 Ba at 2.71 Å
O ×6 at 0.8358 0.4972 0.2500; neighbours 1 Ru at 1.77 Å, 2 Ba at 2.80 Å
Volume 124.0 Å³ per formula unit, formation energy -1.435 eV/atom

### Ba2HgUO6
Space group Fm-3m (No. 225), 40 atoms in the conventional cell
Cell: a = 8.687 Å
Ba ×8 at 0.2500 0.7500 0.7500; neighbours 12 O at 3.07 Å
U ×4 at 0.5000 0.0000 0.0000; neighbours 6 O at 2.06 Å
Hg ×4 at 0.5000 0.5000 0.0000; neighbours 6 O at 2.29 Å
O ×24 at 0.7632 0.0000 0.5000; neighbours 1 U at 2.06 Å, 1 Hg at 2.29 Å, 4 Ba at 3.07 Å
Volume 163.9 Å³ per formula unit, formation energy -2.781 eV/atom
Same arrangement of atoms: K2LiBiCl6, Ba2LuNbO6, Ca2AlVO6, Ca2PdWO6

### BaHg2Pb
Space group Fm-3m (No. 225), 16 atoms in the conventional cell
Cell: a = 7.735 Å
Ba ×4 at 0.0000 0.0000 0.5000; neighbours 8 Hg at 3.35 Å, 6 Pb at 3.87 Å
Hg ×8 at 0.7500 0.7500 0.2500; neighbours 4 Pb at 3.35 Å, 4 Ba at 3.35 Å
Pb ×4 at 0.5000 0.0000 0.5000; neighbours 8 Hg at 3.35 Å, 6 Ba at 3.87 Å
Volume 115.7 Å³ per formula unit, formation energy -0.518 eV/atom
Same arrangement of atoms: SrCdHg2, YbErZn2, Mg2CeHo, LiErHg2

### BaHgPb
Space group C2/m (No. 12), 12 atoms in the conventional cell
Cell: a = 12.016 Å, b = 5.169 Å, c = 8.277 Å, β = 133.19 °
Ba ×4 at 0.0432 0.5000 0.2970; neighbours 6 Pb at 3.52–3.85 Å, 6 Hg at 3.53–3.77 Å, 6 Ba at 4.14–5.17 Å
Hg ×4 at 0.1593 0.0000 0.7091; neighbours 1 Hg at 2.92 Å, 3 Pb at 3.02–3.17 Å, 6 Ba at 3.53–3.77 Å
Pb ×4 at 0.3358 0.5000 0.9025; neighbours 3 Hg at 3.02–3.17 Å, 1 Pb at 3.08 Å, 6 Ba at 3.52–3.85 Å
Volume 93.7 Å³ per formula unit, formation energy -0.660 eV/atom

### Ba2PdHg
Space group Imm2 (No. 44), 8 atoms in the conventional cell
Cell: a = 4.753 Å, b = 8.815 Å, c = 6.502 Å
Ba ×4 at 0.5000 0.7838 0.7928; neighbours 3 Pd at 3.16–3.32 Å, 4 Hg at 3.46–3.94 Å, 8 Ba at 3.81–5.00 Å
Hg ×2 at 0.0000 0.5000 0.8233; neighbours 2 Pd at 2.94 Å, 8 Ba at 3.46–3.94 Å
Pd ×2 at 0.5000 0.5000 0.0907; neighbours 2 Hg at 2.94 Å, 6 Ba at 3.16–3.32 Å
Volume 136.2 Å³ per formula unit, formation energy -0.457 eV/atom

### Ba2HgS5
Space group Pnma (No. 62), 32 atoms in the conventional cell
Cell: a = 12.101 Å, b = 8.599 Å, c = 8.308 Å
Ba ×8 at 0.1889 0.0062 0.6423; neighbours 9 S at 3.13–3.43 Å
Hg ×4 at 0.9914 0.2500 0.0116; neighbours 4 S at 2.33–3.21 Å
S ×4 at 0.9737 0.2500 0.5675; neighbours 2 S at 2.08 Å, 4 Ba at 3.40–3.43 Å
S ×4 at 0.8056 0.2500 0.0907; neighbours 1 Hg at 2.34 Å, 4 Ba at 3.13–3.18 Å
S ×4 at 0.1778 0.2500 0.9414; neighbours 1 Hg at 2.33 Å, 4 Ba at 3.20–3.25 Å
S ×8 at 0.9327 0.0504 0.6961; neighbours 1 S at 2.08 Å, 3 Ba at 3.16–3.26 Å, 1 Hg at 3.21 Å
Volume 216.1 Å³ per formula unit, formation energy -1.386 eV/atom